Relaxed crystal structures (calculated, ±0.7 kcal/mol per atom)

Mg6CrSiO8
Space group Cm (No. 8), 32 atoms in the conventional cell
Cell: a = 6.050 Å, b = 6.244 Å, c = 8.325 Å, β = 90.01 °
Mg ×2 at 0.0322 0.5000 0.9998; neighbours 6 O at 2.06–2.43 Å
Mg ×2 at 0.0075 0.5000 0.5004; neighbours 6 O at 2.11–2.18 Å
Mg ×4 at 0.7555 0.7495 0.2512; neighbours 6 O at 2.05–2.19 Å
Mg ×4 at 0.7560 0.7494 0.7496; neighbours 6 O at 2.10–2.19 Å
Cr ×2 at 0.5088 0.5000 0.4981; neighbours 6 O at 1.99–2.17 Å
Si ×2 at 0.5043 0.5000 0.0105; neighbours 3 O at 1.68–2.00 Å
O ×2 at 0.5094 0.5000 0.2511; neighbours 1 Si at 2.00 Å, 1 Cr at 2.06 Å, 4 Mg at 2.15–2.19 Å
O ×2 at 0.5097 0.5000 0.7377; neighbours 1 Cr at 1.99 Å, 4 Mg at 2.16–2.19 Å
O ×2 at 0.0062 0.5000 0.2472; neighbours 6 Mg at 2.07–2.17 Å
O ×2 at 0.0064 0.5000 0.7533; neighbours 6 Mg at 2.06–2.17 Å
O ×4 at 0.1886 0.2007 0.0023; neighbours 1 Si at 1.68 Å, 4 Mg at 2.09–2.43 Å
O ×4 at 0.7578 0.7508 0.4979; neighbours 4 Mg at 2.05–2.18 Å, 2 Cr at 2.17 Å
Volume 157.2 Å³ per formula unit, formation energy -971 kcal/mol

Mg14CrSiO16
Space group P1 (No. 1), 32 atoms in the conventional cell
Cell: a = 4.280 Å, b = 8.354 Å, c = 8.484 Å, α = 90.17 °, β = 90.02 °, γ = 90.00 °
Mg ×1 at 0.0048 0.4977 0.0005; neighbours 6 O at 1.97–2.15 Å
Mg ×1 at 0.0051 0.9986 0.5030; neighbours 6 O at 1.96–2.15 Å
Mg ×1 at 0.5011 0.2485 0.9999; neighbours 6 O at 2.05–2.17 Å
Mg ×1 at 0.5035 0.7520 0.0005; neighbours 6 O at 2.11–2.17 Å
Mg ×1 at 0.5056 0.2494 0.4996; neighbours 6 O at 2.08–2.14 Å
Mg ×1 at 0.5057 0.7508 0.5003; neighbours 6 O at 2.08–2.14 Å
Mg ×1 at 0.5034 0.9993 0.2493; neighbours 6 O at 2.07–2.21 Å
Mg ×1 at 0.5055 0.4996 0.2459; neighbours 6 O at 2.09–2.16 Å
Mg ×1 at 0.5018 0.0000 0.7508; neighbours 6 O at 2.07–2.20 Å
Mg ×1 at 0.5056 0.5004 0.7538; neighbours 6 O at 2.09–2.15 Å
Mg ×1 at 0.0046 0.2463 0.2538; neighbours 6 O at 2.05–2.22 Å
Mg ×1 at 0.0049 0.7540 0.2428; neighbours 6 O at 2.08–2.22 Å
Mg ×1 at 0.0053 0.2583 0.7432; neighbours 6 O at 2.01–2.15 Å
Mg ×1 at 0.0049 0.7443 0.7559; neighbours 6 O at 2.06–2.19 Å
Cr ×1 at 0.0056 0.5022 0.4984; neighbours 6 O at 2.06–2.22 Å
Si ×1 at 0.9795 0.0206 0.9786; neighbours 3 O at 1.64–1.94 Å
O ×1 at 0.0070 0.0013 0.2715; neighbours 5 Mg at 1.96–2.16 Å
O ×1 at 0.0056 0.4954 0.2392; neighbours 5 Mg at 2.03–2.16 Å, 1 Cr at 2.20 Å
O ×1 at 0.0086 0.0062 0.7509; neighbours 1 Si at 1.94 Å, 5 Mg at 2.10–2.19 Å
O ×1 at 0.0057 0.4983 0.7596; neighbours 5 Mg at 2.01–2.14 Å, 1 Cr at 2.22 Å
O ×1 at 0.5059 0.2476 0.2485; neighbours 6 Mg at 2.07–2.15 Å
O ×1 at 0.5061 0.7510 0.2492; neighbours 6 Mg at 2.07–2.15 Å
O ×1 at 0.5063 0.2493 0.7501; neighbours 6 Mg at 2.08–2.15 Å
O ×1 at 0.5062 0.7518 0.7519; neighbours 6 Mg at 2.07–2.15 Å
O ×1 at 0.3584 0.0005 0.9995; neighbours 1 Si at 1.64 Å, 4 Mg at 2.16–2.21 Å
O ×1 at 0.5061 0.4943 0.9997; neighbours 6 Mg at 2.05–2.15 Å
O ×1 at 0.5065 0.0003 0.5065; neighbours 6 Mg at 2.07–2.18 Å
O ×1 at 0.5056 0.5002 0.5001; neighbours 4 Mg at 2.09–2.16 Å, 2 Cr at 2.14 Å
O ×1 at 0.0072 0.2458 0.9927; neighbours 1 Si at 1.89 Å, 5 Mg at 2.11–2.22 Å
O ×1 at 0.0066 0.7339 0.9982; neighbours 5 Mg at 1.97–2.16 Å
O ×1 at 0.0057 0.2531 0.5016; neighbours 5 Mg at 2.05–2.14 Å, 1 Cr at 2.08 Å
O ×1 at 0.0058 0.7488 0.5045; neighbours 1 Cr at 2.06 Å, 5 Mg at 2.09–2.22 Å
Volume 303.3 Å³ per formula unit, formation energy -2111 kcal/mol